Relaxed crystal structures (calculated, ±3 kJ/mol per atom)

### Pb2YNbO6
Space group Fm-3m (No. 225), 40 atoms in the conventional cell
Cell: a = 8.318 Å
Y ×4; neighbours 6 O at 2.19 Å
Nb ×4; neighbours 6 O at 1.97 Å
Pb ×8; neighbours 12 O at 2.94 Å
O ×24; neighbours 1 Nb at 1.97 Å, 1 Y at 2.19 Å, 4 Pb at 2.94 Å
Volume 143.9 Å³ per formula unit, formation energy -2301 kJ/mol

---

### ZnPb3Nb2O9
Space group P1 (No. 1), 15 atoms in the conventional cell
Cell: a = 4.092 Å, b = 5.711 Å, c = 9.039 Å, α = 72.41 °, β = 89.89 °, γ = 89.43 °
Nb ×1; neighbours 6 O at 1.83–2.26 Å
Nb ×1; neighbours 6 O at 1.84–2.25 Å
Zn ×1; neighbours 5 O at 2.00–2.23 Å
Pb ×1; neighbours 8 O at 2.29–3.07 Å
Pb ×1; neighbours 9 O at 2.33–3.06 Å
Pb ×1; neighbours 9 O at 2.34–3.05 Å
O ×1; neighbours 2 Zn at 2.00–2.18 Å, 3 Pb at 2.29–2.78 Å
O ×1; neighbours 2 Nb at 1.84–2.25 Å, 4 Pb at 2.84–3.07 Å
O ×1; neighbours 2 Nb at 1.83–2.26 Å, 3 Pb at 2.89–2.91 Å
O ×1; neighbours 1 Nb at 1.94 Å, 1 Zn at 2.07 Å, 2 Pb at 2.33–2.78 Å
O ×1; neighbours 1 Nb at 2.00 Å, 1 Zn at 2.23 Å, 3 Pb at 2.33–3.03 Å
O ×1; neighbours 2 Nb at 1.97–2.04 Å, 2 Pb at 2.72–2.86 Å
O ×1; neighbours 1 Nb at 1.92 Å, 4 Pb at 2.39–3.06 Å
O ×1; neighbours 2 Nb at 2.00–2.04 Å, 2 Pb at 2.52–3.01 Å
O ×1; neighbours 1 Nb at 1.96 Å, 1 Zn at 2.02 Å, 3 Pb at 2.34–3.05 Å
Volume 201.3 Å³ per formula unit, formation energy -2990 kJ/mol

---

### PrNb3O9
Space group P2_1/c (No. 14), 52 atoms in the conventional cell
Cell: a = 5.346 Å, b = 7.599 Å, c = 16.297 Å, β = 92.14 °
Pr ×4; neighbours 9 O at 2.42–3.30 Å
Nb ×4; neighbours 6 O at 1.78–2.19 Å
Nb ×4; neighbours 6 O at 1.82–2.20 Å
Nb ×4; neighbours 6 O at 1.83–2.21 Å
O ×4; neighbours 2 Nb at 1.96–2.00 Å, 1 Pr at 2.50 Å
O ×4; neighbours 2 Nb at 2.00–2.21 Å, 2 Pr at 2.42–2.52 Å
O ×4; neighbours 2 Nb at 2.00–2.20 Å, 2 Pr at 2.43–2.50 Å
O ×4; neighbours 2 Nb at 1.91–2.05 Å, 1 Pr at 2.46 Å
O ×4; neighbours 2 Nb at 1.96–2.01 Å, 1 Pr at 2.52 Å
O ×4; neighbours 2 Nb at 1.83–1.99 Å
O ×4; neighbours 2 Nb at 1.93–2.10 Å, 2 Pr at 2.44–3.30 Å
O ×4; neighbours 2 Nb at 1.78–2.19 Å
O ×4; neighbours 2 Nb at 1.82–2.01 Å
Volume 165.4 Å³ per formula unit, formation energy -3894 kJ/mol

---

### PrNb3O9
Space group P-1 (No. 2), 52 atoms in the conventional cell
Cell: a = 5.500 Å, b = 9.540 Å, c = 13.515 Å, α = 90.20 °, β = 90.23 °, γ = 90.77 °
Pr ×2; neighbours 12 O at 2.37–3.14 Å
Pr ×2; neighbours 12 O at 2.37–3.13 Å
Nb ×2; neighbours 6 O at 1.86–2.12 Å
Nb ×2; neighbours 6 O at 1.82–2.20 Å
Nb ×2; neighbours 6 O at 1.85–2.15 Å
Nb ×2; neighbours 6 O at 1.84–2.13 Å
Nb ×2; neighbours 6 O at 1.84–2.13 Å
Nb ×2; neighbours 6 O at 1.87–2.09 Å
O ×2; neighbours 2 Nb at 1.96–2.15 Å, 2 Pr at 2.44–2.55 Å
O ×2; neighbours 2 Nb at 1.91–2.05 Å, 1 Pr at 2.44 Å
O ×2; neighbours 2 Nb at 1.84–2.12 Å, 1 Pr at 2.56 Å
O ×2; neighbours 2 Nb at 1.89–2.06 Å, 1 Pr at 2.45 Å
O ×2; neighbours 2 Nb at 1.82–2.02 Å
O ×2; neighbours 2 Nb at 1.88–1.92 Å
O ×2; neighbours 2 Nb at 1.87–1.94 Å
O ×2; neighbours 2 Nb at 2.05–2.20 Å, 3 Pr at 2.37–3.14 Å
O ×2; neighbours 2 Nb at 2.08–2.13 Å, 3 Pr at 2.37–3.13 Å
O ×2; neighbours 2 Nb at 1.89–2.09 Å, 2 Pr at 2.73–2.88 Å
O ×2; neighbours 2 Nb at 1.92–2.05 Å, 2 Pr at 2.67–2.98 Å
O ×2; neighbours 2 Nb at 1.86–2.01 Å, 1 Pr at 2.82 Å
O ×2; neighbours 2 Nb at 1.92–1.95 Å, 1 Pr at 2.67 Å
O ×2; neighbours 2 Nb at 1.85–2.08 Å, 1 Pr at 2.65 Å
O ×2; neighbours 2 Nb at 1.88–2.12 Å, 2 Pr at 2.71–2.85 Å
O ×2; neighbours 2 Nb at 1.84–2.05 Å, 1 Pr at 2.96 Å
O ×2; neighbours 2 Nb at 1.90–2.01 Å, 1 Pr at 2.55 Å
O ×2; neighbours 2 Nb at 1.99–2.13 Å, 2 Pr at 2.43–2.51 Å
Volume 177.3 Å³ per formula unit, formation energy -3843 kJ/mol

---

### Pr2Nb11O30
Space group P-62c (No. 190), 86 atoms in the conventional cell
Cell: a = 6.194 Å, c = 32.386 Å
Pr ×4; neighbours 8 O at 2.42–2.60 Å
Nb ×12; neighbours 7 O at 1.89–2.39 Å
Nb ×6; neighbours 7 O at 1.94–2.45 Å
Nb ×4; neighbours 6 O at 1.92–2.05 Å
O ×6; neighbours 2 Nb at 1.89 Å
O ×12; neighbours 2 Nb at 1.94–2.05 Å, 1 Pr at 2.45 Å
O ×6; neighbours 3 Nb at 1.97–2.45 Å
O ×12; neighbours 3 Nb at 1.99–2.39 Å
O ×12; neighbours 2 Nb at 1.92–2.08 Å, 1 Pr at 2.42 Å
O ×4; neighbours 3 Nb at 2.05 Å, 1 Pr at 2.60 Å
O ×4; neighbours 3 Nb at 2.05 Å, 1 Pr at 2.60 Å
O ×4; neighbours 3 Nb at 1.99 Å
Volume 538.0 Å³ per formula unit, formation energy -12380 kJ/mol

---

### Pr3NbO7
Space group Cmcm (No. 63), 44 atoms in the conventional cell
Cell: a = 10.935 Å, b = 7.397 Å, c = 7.652 Å
Pr ×8; neighbours 7 O at 2.28–2.65 Å
Pr ×4; neighbours 8 O at 2.39–2.70 Å
Nb ×4; neighbours 6 O at 1.98 Å
O ×4; neighbours 2 Nb at 1.99 Å, 2 Pr at 2.65 Å
O ×8; neighbours 4 Pr at 2.28–2.39 Å
O ×16; neighbours 1 Nb at 1.98 Å, 3 Pr at 2.44–2.70 Å
Volume 154.7 Å³ per formula unit, formation energy -3806 kJ/mol

---

### Pr2ScNbO7
Space group Imma (No. 74), 44 atoms in the conventional cell
Cell: a = 7.381 Å, b = 7.505 Å, c = 10.504 Å
Pr ×4; neighbours 8 O at 2.25–2.67 Å
Pr ×4; neighbours 8 O at 2.31–2.61 Å
Sc ×4; neighbours 6 O at 2.10–2.12 Å
Nb ×4; neighbours 6 O at 1.97–2.00 Å
O ×4; neighbours 2 Nb at 2.00 Å, 2 Pr at 2.67 Å
O ×4; neighbours 2 Sc at 2.10 Å, 2 Pr at 2.48 Å
O ×16; neighbours 1 Nb at 1.97 Å, 1 Sc at 2.12 Å, 2 Pr at 2.54–2.61 Å
O ×4; neighbours 4 Pr at 2.25–2.31 Å
Volume 145.5 Å³ per formula unit, formation energy -3845 kJ/mol

---

### Sr2PrNbO6
Space group Fm-3m (No. 225), 40 atoms in the conventional cell
Cell: a = 8.487 Å
Sr ×8; neighbours 12 O at 3.00 Å
Pr ×4; neighbours 6 O at 2.27 Å
Nb ×4; neighbours 6 O at 1.97 Å
O ×24; neighbours 1 Nb at 1.97 Å, 1 Pr at 2.27 Å, 4 Sr at 3.00 Å
Volume 152.9 Å³ per formula unit, formation energy -3104 kJ/mol